## Relaxed crystal structures (computed, ±0.05 eV per atom)

Ag2MgCo6H4P6O24
Space group P1 (No. 1), 43 atoms in the conventional cell
Cell: a = 6.348 Å, b = 8.812 Å, c = 8.987 Å, α = 83.17 °, β = 72.81 °, γ = 75.76 °
Mg ×1 at 0.9735 0.6767 0.9991
Co ×1 at 0.7719 0.2373 0.7110
Co ×1 at 0.3929 0.8568 0.5556
Co ×1 at 0.9425 0.4803 0.7636
Co ×1 at 0.6043 0.1387 0.4574
Co ×1 at 0.2932 0.3483 0.0607
Co ×1 at 0.2276 0.7638 0.2895
Ag ×1 at 0.8276 0.5103 0.4789
Ag ×1 at 0.2417 0.4720 0.4984
P ×1 at 0.7253 0.8716 0.2145
P ×1 at 0.2655 0.1509 0.8078
P ×1 at 0.6143 0.4420 0.1880
P ×1 at 0.8709 0.8480 0.6547
P ×1 at 0.4014 0.5763 0.8061
P ×1 at 0.1307 0.1459 0.3751
H ×1 at 0.6575 0.1887 0.1495
H ×1 at 0.7819 0.9559 0.8772
H ×1 at 0.3056 0.8828 0.8490
H ×1 at 0.1987 0.0565 0.1459
O ×1 at 0.6881 0.8860 0.5717
O ×1 at 0.8269 0.9914 0.7638
O ×1 at 0.3151 0.7178 0.9086
O ×1 at 0.1694 0.0134 0.2553
O ×1 at 0.6174 0.3766 0.3531
O ×1 at 0.8723 0.7112 0.7761
O ×1 at 0.4317 0.6261 0.6349
O ×1 at 0.1529 0.2934 0.2756
O ×1 at 0.8190 0.5034 0.0974
O ×1 at 0.6085 0.2947 0.0982
O ×1 at 0.2761 0.9778 0.7749
O ×1 at 0.2863 0.1516 0.9719
O ×1 at 0.7123 0.0389 0.2521
O ×1 at 0.7251 0.8690 0.0447
O ×1 at 0.4597 0.2107 0.6871
O ×1 at 0.0343 0.2447 0.7925
O ×1 at 0.5311 0.7999 0.3232
O ×1 at 0.2048 0.4864 0.8780
O ×1 at 0.0972 0.8352 0.5301
O ×1 at 0.3879 0.5538 0.1867
O ×1 at 0.8964 0.1569 0.4892
O ×1 at 0.6127 0.4535 0.8267
O ×1 at 0.3025 0.0930 0.4685
O ×1 at 0.9555 0.7603 0.2202
Volume 464.9 Å³ per formula unit, formation energy -79.80 eV per formula unit

---

Li3CoN6O12
Space group R-3m (No. 166), 66 atoms in the conventional cell
Cell: a = 7.572 Å, c = 13.113 Å
Li ×6 at 0.6667 0.3333 0.0693
Li ×3 at 0.6667 0.3333 0.8333
Co ×3 at 0.0000 0.0000 0.0000
N ×18 at 0.8751 0.7501 0.9186
O ×18 at 0.7910 0.5819 0.9608
O ×18 at 0.0892 0.5446 0.8418
Volume 217.0 Å³ per formula unit, formation energy -16.07 eV per formula unit

---

NaLa4PS5O24
Space group P1 (No. 1), 105 atoms in the conventional cell
Cell: a = 8.950 Å, b = 9.114 Å, c = 22.745 Å, α = 91.85 °, β = 90.33 °, γ = 119.15 °
Na: neighbours 6 to 7 O at 2.14–3.03 Å
La: neighbours 8 O at 2.28–2.79 Å
P: neighbours 4 O at 1.51–1.57 Å
S: neighbours 4 O at 1.44–1.51 Å
O: neighbours 0 to 1 S at 1.44–1.51 Å, 0 to 1 Na at 2.14–3.03 Å, 1 to 2 La at 2.28–2.79 Å, 0 to 1 P at 1.51–1.57 Å
Volume 539.7 Å³ per formula unit, formation energy -88.45 eV per formula unit

---

Dy2Fe17N3
Space group P6_3/mmc (No. 194), 44 atoms in the conventional cell
Cell: a = 8.620 Å, c = 8.402 Å
Dy ×2 at 0.0000 0.0000 0.7500
Dy ×2 at 0.3333 0.6667 0.2500
Fe ×4 at 0.3333 0.6667 0.8922
Fe ×6 at 0.5000 0.5000 0.0000
Fe ×12 at 0.3287 0.3821 0.7500
Fe ×12 at 0.1689 0.8311 0.0209
N ×6 at 0.1639 0.8361 0.2500
Volume 270.4 Å³ per formula unit, formation energy -4.67 eV per formula unit
Same arrangement of atoms: Ho2Fe17N3, Co17Ce2H3, Y2Fe17N3